Crystal structures (calculated, ±0.7 kcal/mol per atom)

### Cu4NS3
Space group P4/mmm (No. 123), 8 atoms in the conventional cell
Cell: a = 3.922 Å, c = 8.548 Å
Cu ×4 at 0.0000 0.5000 0.8276; neighbours 4 S at 2.25–2.45 Å
S ×1 at 0.5000 0.5000 0.0000; neighbours 8 Cu at 2.45 Å
S ×2 at 0.0000 0.0000 0.6989; neighbours 4 Cu at 2.25 Å
N ×1 at 0.5000 0.5000 0.5000
Volume 131.5 Å³ per formula unit, formation energy 90 kcal/mol

---

### LiLa3Ti2O9
Space group P2_1/c (No. 14), 60 atoms in the conventional cell
Cell: a = 7.804 Å, b = 5.588 Å, c = 18.275 Å, β = 115.09 °
Li ×4 at 0.1637 0.5039 0.1648; neighbours 6 O at 2.05–2.15 Å
La ×4 at 0.4123 0.9605 0.1693; neighbours 12 O at 2.41–3.33 Å
La ×4 at 0.2445 0.4657 0.0058; neighbours 11 O at 2.37–3.31 Å
La ×4 at 0.0725 0.9489 0.8290; neighbours 11 O at 2.44–3.31 Å
Ti ×4 at 0.6741 0.5101 0.1681; neighbours 6 O at 1.87–2.15 Å
Ti ×2 at 0.0000 0.0000 0.0000; neighbours 6 O at 1.92–2.02 Å
Ti ×2 at 0.5000 0.0000 0.0000; neighbours 6 O at 1.95–1.97 Å
O ×4 at 0.8751 0.4776 0.1364; neighbours 1 Ti at 1.90 Å, 1 Li at 2.09 Å, 4 La at 2.38–3.26 Å
O ×4 at 0.1334 0.1972 0.0930; neighbours 1 Ti at 1.92 Å, 1 Li at 2.11 Å, 4 La at 2.42–3.31 Å
O ×4 at 0.5479 0.2067 0.0924; neighbours 2 Ti at 1.95–2.15 Å, 3 La at 2.50–2.83 Å
O ×4 at 0.0998 0.7231 0.0666; neighbours 1 Ti at 1.92 Å, 1 Li at 2.05 Å, 4 La at 2.37–3.31 Å
O ×4 at 0.5297 0.7187 0.0676; neighbours 2 Ti at 1.95–2.06 Å, 3 La at 2.47–2.82 Å
O ×4 at 0.7717 0.9907 0.0254; neighbours 2 Ti at 1.97–2.02 Å, 4 La at 2.44–3.23 Å
O ×4 at 0.5518 0.4786 0.8132; neighbours 1 Ti at 1.93 Å, 1 Li at 2.08 Å, 4 La at 2.41–3.15 Å
O ×4 at 0.7954 0.1984 0.7560; neighbours 1 Ti at 1.88 Å, 1 Li at 2.14 Å, 4 La at 2.44–3.33 Å
O ×4 at 0.2258 0.2171 0.7690; neighbours 1 Ti at 1.87 Å, 1 Li at 2.15 Å, 4 La at 2.45–3.31 Å
Volume 180.4 Å³ per formula unit, formation energy -1224 kcal/mol

---

### Cs2PdI2Br4
Space group I4/mmm (No. 139), 18 atoms in the conventional cell
Cell: a = 8.343 Å, c = 8.937 Å
Cs ×4 at 0.5000 0.0000 0.7500; neighbours 8 Br at 3.74 Å, 4 I at 4.26 Å
Pd ×2 at 0.0000 0.0000 0.0000; neighbours 4 Br at 2.43 Å, 2 I at 3.08 Å
I ×4 at 0.0000 0.0000 0.3446; neighbours 1 I at 2.78 Å, 1 Pd at 3.08 Å, 4 Cs at 4.26 Å
Br ×8 at 0.7060 0.7060 0.5000; neighbours 1 Pd at 2.43 Å, 4 Cs at 3.74 Å
Volume 311.1 Å³ per formula unit, formation energy -230 kcal/mol

---

### Na2CaHf3P4S2O24
Space group P1 (No. 1), 108 atoms in the conventional cell
Cell: a = 8.800 Å, b = 8.820 Å, c = 22.772 Å, α = 90.37 °, β = 90.10 °, γ = 119.92 °
Na: neighbours 5 to 7 O at 2.27–3.04 Å
Ca: neighbours 6 O at 2.18–2.38 Å
Hf: neighbours 6 O at 1.98–2.23 Å
P: neighbours 4 O at 1.48–1.57 Å
S: neighbours 4 O at 1.43–1.50 Å
O: neighbours 0 to 1 S at 1.43–1.50 Å, 0 to 1 Hf at 1.98–2.23 Å, 0 to 1 P at 1.48–1.57 Å, 0 to 1 Ca at 2.18–2.38 Å, 0 to 1 Na at 2.27–3.04 Å
Volume 510.7 Å³ per formula unit, formation energy -2315 kcal/mol

Crystal structures (±0.05 eV/atom)

Rb2HgAlF6
Space group Fm-3m (No. 225), 40 atoms in the conventional cell
Cell: a = 8.653 Å
Rb ×8 at 0.7500 0.7500 0.7500
Al ×4 at 0.0000 0.0000 0.0000
Hg ×4 at 0.5000 0.0000 0.0000
F ×24 at 0.2091 0.5000 0.5000
Volume 162.0 Å³ per formula unit, formation energy -2.915 eV/atom

Ti2MnIn
Space group F-43m (No. 216), 16 atoms in the conventional cell
Cell: a = 6.445 Å
Ti ×4 at 0.0000 0.0000 0.0000
Ti ×4 at 0.2500 0.7500 0.2500
Mn ×4 at 0.5000 0.5000 0.5000
In ×4 at 0.7500 0.7500 0.2500
Volume 66.9 Å³ per formula unit, formation energy -0.137 eV/atom

NaBiO3
Space group R-3 (No. 148), 30 atoms in the conventional cell
Cell: a = 5.545 Å, c = 15.818 Å
Na ×6 at 0.6667 0.3333 0.1950
Bi ×6 at 0.3333 0.6667 0.3235
O ×18 at 0.6831 0.9623 0.2589
Volume 70.2 Å³ per formula unit, formation energy -1.260 eV/atom

Ce3Ir4Sn13
Space group Pm-3n (No. 223), 40 atoms in the conventional cell
Cell: a = 9.671 Å
Ce ×6 at 0.0000 0.5000 0.2500
Sn ×2 at 0.0000 0.0000 0.0000
Sn ×24 at 0.1514 0.6932 0.0000
Ir ×8 at 0.2500 0.7500 0.2500
Volume 452.3 Å³ per formula unit, formation energy -0.623 eV/atom